Crystal structures of MgZnV4O10 (calculated, machine-learned potential, ±2 kcal/mol)

A) Cm, 181.6 Å³ per formula unit, energy above the lowest 40.7 kcal/mol
   Mg: 5 O at 2.02–2.13 Å
   V: 5 to 6 O at 1.60–2.38 Å
   Zn: 4 O at 1.97–2.03 Å
   O: 1 to 3 V at 1.60–2.38 Å, 0 to 2 Mg at 2.02–2.13 Å, 0 to 2 Zn at 1.97–2.03 Å
B) Amm2, 202.1 Å³ per formula unit, energy above the lowest 33.9 kcal/mol
   Mg: 5 O at 1.93–2.22 Å
   V: 5 O at 1.63–2.00 Å
   Zn: 4 O at 2.00 Å
   O: 1 to 3 V at 1.63–2.00 Å, 0 to 2 Mg at 1.93–2.22 Å, 0 to 2 Zn at 2.00 Å
C) Amm2, 202.1 Å³ per formula unit, energy above the lowest 0.0 kcal/mol
   Mg: 6 O at 2.01–2.25 Å
   V: 5 O at 1.62–1.98 Å
   Zn: 6 O at 2.03–2.31 Å
   O: 1 to 3 V at 1.62–1.98 Å, 0 to 2 Mg at 2.01–2.25 Å, 0 to 2 Zn at 2.03–2.31 Å

---

Crystal structures of ZnV2O6 (±7 meV/atom)

A) P1, 107.8 Å³ per formula unit, relative energy 72 meV/atom; a = 4.855 Å, b = 5.044 Å, c = 5.470 Å, α = 106.0 °, β = 106.0 °, γ = 112.3 °
   V: 5 O at 1.61–2.55 Å
   Zn: 5 O at 2.00–2.06 Å
   O: 1 to 2 V at 1.61–2.55 Å, 0 to 1 Zn at 2.00–2.06 Å

B) C2/m, 98.8 Å³ per formula unit, relative energy 0 meV/atom; a = 9.199 Å, b = 3.505 Å, c = 6.576 Å, β = 111.2 °
   V: 6 O at 1.66–2.59 Å
   Zn: 6 O at 1.97–2.22 Å
   O: 1 to 3 V at 1.66–2.59 Å, 0 to 2 Zn at 1.97–2.22 Å

---

Crystal structures of ZnVF5 (±1.1 kcal/mol)

1) P2_1/c, 84.8 Å³ per formula unit, energy above the lowest 1.3 kcal/mol; a = 5.018 Å, b = 9.660 Å, c = 7.430 Å, β = 109.6 °
   V (0.605, 0.757, 0.878): 6 F at 1.87–2.00 Å
   Zn (0.026, 0.011, 0.734): 5 F at 1.93–2.18 Å
   F (0.914, 0.882, 0.902): 1 V at 1.92 Å, 1 Zn at 1.98 Å
   F (0.851, 0.608, 0.992): 1 V at 1.90 Å, 2 Zn at 2.07–2.18 Å
   F (0.631, 0.407, 0.735): 1 V at 1.87 Å, 1 Zn at 1.94 Å
   F (0.720, 0.144, 0.662): 1 V at 1.90 Å, 1 Zn at 1.93 Å
   F (0.648, 0.678, 0.640): 2 V at 1.99 Å

2) C2/c, 86.3 Å³ per formula unit, energy above the lowest 0.0 kcal/mol; a = 8.482 Å, b = 6.106 Å, c = 7.450 Å, β = 116.6 °
   V (0.000, 0.000, 0.500): 6 F at 1.89–2.00 Å
   Zn (0.000, 0.530, 0.750): 5 F at 1.93–2.15 Å
   F (0.000, 0.118, 0.250): 2 V at 2.00 Å, 1 Zn at 2.15 Å
   F (0.247, 0.957, 0.138): 1 V at 1.89 Å, 1 Zn at 1.93 Å
   F (0.527, 0.199, 0.456): 1 V at 1.90 Å, 1 Zn at 2.01 Å